Relaxed crystal structures (calculated, machine-learned potential, ±0.05 eV per atom)

Na3Pb2S3ClO12
Space group P2_1 (No. 4), 84 atoms in the conventional cell
Cell: a = 9.672 Å, b = 7.029 Å, c = 16.839 Å, β = 90.39 °
Na ×2 at 0.2358 0.7568 0.5071
Na ×2 at 0.1256 0.7375 0.8609
Na ×2 at 0.0106 0.5209 0.6581
Na ×2 at 0.0021 0.4947 0.3351
Na ×2 at 0.4925 0.4844 0.8329
Na ×2 at 0.5024 0.5068 0.1669
Pb ×2 at 0.6212 0.7616 0.3765
Pb ×2 at 0.1284 0.7525 0.1236
Pb ×2 at 0.7487 0.7476 0.0058
Pb ×2 at 0.6393 0.7294 0.6211
S ×2 at 0.7830 0.7416 0.8096
S ×2 at 0.3284 0.7586 0.7039
S ×2 at 0.8279 0.7516 0.2055
S ×2 at 0.2813 0.7425 0.3054
S ×2 at 0.3992 0.7595 0.9803
S ×2 at 0.8973 0.7567 0.4811
Cl ×2 at 0.4931 0.4977 0.4881
Cl ×2 at 0.9826 0.4604 0.0204
O ×2 at 0.3148 0.8675 0.3737
O ×2 at 0.7443 0.0487 0.6656
O ×2 at 0.9082 0.8960 0.1599
O ×2 at 0.0985 0.0696 0.8009
O ×2 at 0.3437 0.9403 0.9493
O ×2 at 0.7019 0.1076 0.0357
O ×2 at 0.7546 0.9244 0.8493
O ×2 at 0.1962 0.0985 0.1254
O ×2 at 0.9210 0.7525 0.5676
O ×2 at 0.1524 0.8128 0.2665
O ×2 at 0.3198 0.7044 0.7876
O ×2 at 0.1928 0.7697 0.6655
O ×2 at 0.4055 0.9398 0.6973
O ×2 at 0.5859 0.1121 0.3384
O ×2 at 0.6584 0.6849 0.7638
O ×2 at 0.6872 0.7421 0.1725
O ×2 at 0.3960 0.7465 0.2486
O ×2 at 0.8237 0.8101 0.2899
O ×2 at 0.9052 0.7482 0.7596
O ×2 at 0.8186 0.9295 0.4581
O ×2 at 0.1900 0.0913 0.5426
O ×2 at 0.5284 0.7203 0.9354
O ×2 at 0.0279 0.7515 0.4376
O ×2 at 0.4297 0.7709 0.0657
Volume 286.2 Å³ per formula unit, formation energy −38.21 eV per formula unit

Li2Cu2S3
Space group C2/c (No. 15), 56 atoms in the conventional cell
Cell: a = 12.201 Å, b = 12.291 Å, c = 6.491 Å, β = 112.29 °
Li ×8 at 0.3719 0.4172 0.3795
Li ×4 at 0.0000 0.2966 0.2500
Li ×4 at 0.0000 0.5681 0.2500
Cu ×8 at 0.1889 0.5812 0.0858
Cu ×8 at 0.1724 0.2577 0.0922
S ×8 at 0.1484 0.4253 0.2199
S ×8 at 0.1293 0.7259 0.2193
S ×8 at 0.9162 0.1077 0.2810
Volume 112.6 Å³ per formula unit, formation energy −4.81 eV per formula unit

Ca2Al4Si4O21
Space group C2/c (No. 15), 124 atoms in the conventional cell
Cell: a = 21.453 Å, b = 8.839 Å, c = 9.116 Å, β = 90.44 °
Ca ×8 at 0.3400 0.7876 0.0436
Al ×8 at 0.1036 0.9342 0.5757
Al ×8 at 0.1987 0.6765 0.2881
Si ×8 at 0.0655 0.7880 0.2643
Si ×8 at 0.2381 0.9829 0.4579
O ×8 at 0.0593 0.9316 0.1570
O ×8 at 0.0802 0.8268 0.4324
O ×8 at 0.1246 0.6862 0.2056
O ×8 at 0.1728 0.9704 0.0330
O ×8 at 0.2063 0.5316 0.4187
O ×8 at 0.2321 0.8390 0.3557
O ×8 at 0.2427 0.6385 0.1283
O ×4 at 0.5000 0.1959 0.2500
O ×8 at 0.3717 0.6953 0.2734
O ×8 at 0.0280 0.5012 0.0013
O ×8 at 0.4220 0.7678 0.2213
Volume 432.2 Å³ per formula unit, formation energy −85.04 eV per formula unit

Na2SO4
Space group Pnma (No. 62), 28 atoms in the conventional cell
Cell: a = 9.454 Å, b = 6.940 Å, c = 5.203 Å
Na ×4 at 0.0000 0.5000 0.0000
Na ×4 at 0.6443 0.2500 0.0166
S ×4 at 0.3208 0.2500 0.9891
O ×4 at 0.1645 0.2500 0.9673
O ×4 at 0.3635 0.2500 0.2626
O ×8 at 0.3772 0.4226 0.8622
Volume 85.3 Å³ per formula unit, formation energy −14.52 eV per formula unit

Dy2NiGa3
Space group P3m1 (No. 156), 6 atoms in the conventional cell
Cell: a = 4.276 Å, c = 7.269 Å
Dy ×1 at 0.3333 0.6667 0.7708
Dy ×1 at 0.3333 0.6667 0.2368
Ga ×1 at 0.0000 0.0000 0.0134
Ga ×1 at 0.0000 0.0000 0.4622
Ga ×1 at 0.6667 0.3333 0.5484
Ni ×1 at 0.6667 0.3333 0.9684
Volume 115.1 Å³ per formula unit, formation energy −4.30 eV per formula unit
Same arrangement of atoms: Y2CuGa3

Sm2SO2
Space group P-3m1 (No. 164), 5 atoms in the conventional cell
Cell: a = 3.870 Å, c = 6.677 Å
Sm ×2 at 0.3333 0.6667 0.2803
S ×1 at 0.0000 0.0000 0.0000
O ×2 at 0.3333 0.6667 0.6292
Volume 86.6 Å³ per formula unit, formation energy −17.30 eV per formula unit
Same arrangement of atoms: Dy2SeO2, Er2SO2, Pr2SO2, MgBe2As2

MgFe10O16F4
Space group P1 (No. 1), 31 atoms in the conventional cell
Cell: a = 4.946 Å, b = 5.504 Å, c = 12.308 Å, α = 99.50 °, β = 91.09 °, γ = 94.31 °
Mg ×1 at 0.5051 0.2891 0.6962
Fe ×1 at 0.5574 0.4788 0.9947
Fe ×1 at 0.5430 0.8009 0.5689
Fe ×1 at 0.3819 0.7476 0.8099
Fe ×1 at 0.5312 0.0714 0.3893
Fe ×1 at 0.5169 0.3070 0.1988
Fe ×1 at 0.9973 0.3684 0.5939
Fe ×1 at 0.9837 0.8346 0.1975
Fe ×1 at 0.0163 0.2258 0.8080
Fe ×1 at 0.9981 0.6081 0.3929
Fe ×1 at 0.0065 0.0480 0.0128
O ×1 at 0.8587 0.4550 0.7473
O ×1 at 0.8201 0.0901 0.1384
O ×1 at 0.8376 0.8754 0.3341
O ×1 at 0.8469 0.2856 0.9434
O ×1 at 0.8451 0.6326 0.5351
O ×1 at 0.6654 0.1440 0.5493
O ×1 at 0.6886 0.3658 0.3333
O ×1 at 0.6869 0.5766 0.1450
O ×1 at 0.3458 0.5942 0.6571
O ×1 at 0.3220 0.0524 0.2503
O ×1 at 0.3535 0.4325 0.8536
O ×1 at 0.3340 0.2573 0.0632
O ×1 at 0.3298 0.8029 0.4438
O ×1 at 0.1305 0.9576 0.8677
O ×1 at 0.1213 0.7806 0.0590
O ×1 at 0.1441 0.1161 0.6733
F ×1 at 0.6372 0.8027 0.9424
F ×1 at 0.6320 0.9846 0.7455
F ×1 at 0.1861 0.3124 0.4524
F ×1 at 0.1769 0.5500 0.2485
Volume 329.3 Å³ per formula unit, formation energy −53.15 eV per formula unit

ErMnFe
Space group Imma (No. 74), 12 atoms in the conventional cell
Cell: a = 5.124 Å, b = 5.209 Å, c = 7.432 Å
Er ×4 at 0.0000 0.7500 0.1260
Mn ×4 at 0.7500 0.7500 0.7500
Fe ×4 at 0.5000 0.0000 0.0000
Volume 49.6 Å³ per formula unit, formation energy −0.12 eV per formula unit


Relaxed crystal structures (±5 kJ/mol per atom)

### Na14Mg6Sn2Si5S7O48
Space group P1 (No. 1), 246 atoms in the conventional cell
Cell: a = 8.931 Å, b = 15.304 Å, c = 21.850 Å, α = 89.10 °, β = 89.85 °, γ = 89.92 °
Na: neighbours 5 to 8 O at 2.21–3.05 Å
Mg: neighbours 4 to 6 O at 1.87–2.58 Å
Si: neighbours 4 O at 1.58–1.70 Å
Sn: neighbours 6 O at 1.93–2.32 Å
S: neighbours 4 O at 1.44–1.53 Å
O: neighbours 0 to 1 S at 1.44–1.53 Å, 0 to 1 Mg at 1.87–2.58 Å, 0 to 4 Na at 2.21–3.05 Å, 0 to 1 Si at 1.58–1.70 Å, 0 to 1 Sn at 1.93–2.32 Å
Volume 995.4 Å³ per formula unit, formation energy -18390 kJ/mol

---

### Cs2CuP2O7
Space group Cc (No. 9), 48 atoms in the conventional cell
Cell: a = 7.352 Å, b = 12.905 Å, c = 9.814 Å, β = 111.11 °
Cs ×4 at 0.5746 0.9565 0.1305
Cs ×4 at 0.1935 0.7913 0.3132
Cu ×4 at 0.6061 0.6175 0.2898
P ×4 at 0.3170 0.7030 0.9988
P ×4 at 0.9660 0.9944 0.9924
O ×4 at 0.3014 0.5780 0.4182
O ×4 at 0.8994 0.8906 0.4269
O ×4 at 0.1233 0.6732 0.0041
O ×4 at 0.5140 0.5025 0.1569
O ×4 at 0.1485 0.9735 0.9568
O ×4 at 0.3168 0.7930 0.8985
O ×4 at 0.4760 0.7221 0.1489
Volume 217.2 Å³ per formula unit, formation energy -2691 kJ/mol

---

### Sm3Ir
Space group Pnma (No. 62), 16 atoms in the conventional cell
Cell: a = 7.314 Å, b = 9.386 Å, c = 6.357 Å
Sm ×4 at 0.0345 0.7500 0.1320
Sm ×8 at 0.1772 0.5617 0.6655
Ir ×4 at 0.3825 0.7500 0.9467
Volume 109.1 Å³ per formula unit, formation energy -187 kJ/mol

---

### Ir2Ge3S3
Space group Pm-3 (No. 200), 32 atoms in the conventional cell
Cell: a = 8.346 Å
Ge ×12 at 0.6744 0.0000 0.1424
Ir ×8 at 0.7369 0.2631 0.2631
S ×12 at 0.1709 0.5000 0.6258
Volume 145.3 Å³ per formula unit, formation energy -94 kJ/mol

---

### Sr2MgCdWO6
Space group P-1 (No. 2), 11 atoms in the conventional cell
Cell: a = 5.405 Å, b = 5.876 Å, c = 5.948 Å, α = 112.96 °, β = 107.52 °, γ = 95.69 °
Sr ×2 at 0.1727 0.7312 0.4140
Mg ×1 at 0.5000 0.0000 0.0000
Cd ×1 at 0.5000 0.5000 0.0000
W ×1 at 0.0000 0.0000 0.0000
O ×2 at 0.1968 0.1258 0.8103
O ×2 at 0.3368 0.1285 0.2923
O ×2 at 0.1554 0.6927 0.8424
Volume 160.8 Å³ per formula unit, formation energy -2432 kJ/mol

---

### Sr10Al4Si6O
Space group Immm (No. 71), 42 atoms in the conventional cell
Cell: a = 4.800 Å, b = 13.265 Å, c = 18.320 Å
Sr ×4 at 0.5000 0.0000 0.8446
Sr ×4 at 0.0000 0.6866 0.5000
Sr ×8 at 0.0000 0.1627 0.3063
Sr ×2 at 0.5000 0.5000 0.5000
Sr ×2 at 0.0000 0.0000 0.5000
Al ×8 at 0.5000 0.8430 0.5708
Si ×8 at 0.5000 0.3217 0.3686
Si ×4 at 0.5000 0.0000 0.6472
O ×2 at 0.0000 0.5000 0.5000
Volume 583.2 Å³ per formula unit, formation energy -1401 kJ/mol

---

### CePd5
Space group P6/mmm (No. 191), 6 atoms in the conventional cell
Cell: a = 5.253 Å, c = 4.446 Å
Ce ×1 at 0.0000 0.0000 0.0000
Pd ×3 at 0.5000 0.5000 0.5000
Pd ×2 at 0.6667 0.3333 0.0000
Volume 106.2 Å³ per formula unit, formation energy -333 kJ/mol

---

### K2MgMn2O4
Space group P1 (No. 1), 9 atoms in the conventional cell
Cell: a = 3.236 Å, b = 6.348 Å, c = 8.164 Å, α = 82.56 °, β = 78.57 °, γ = 75.48 °
K ×1 at 0.4481 0.1874 0.4629
K ×1 at 0.0567 0.3369 0.0835
Mg ×1 at 0.0217 0.7335 0.7583
Mn ×1 at 0.7100 0.7261 0.3893
Mn ×1 at 0.3151 0.8067 0.0993
O ×1 at 0.0747 0.8544 0.5356
O ×1 at 0.4997 0.6574 0.8771
O ×1 at 0.3467 0.5529 0.2851
O ×1 at 0.6974 0.9747 0.1689
Volume 158.6 Å³ per formula unit, formation energy -1649 kJ/mol